Relaxed crystal structures (calculated, machine-learned potential, ±5 kJ/mol per atom)

V3H4As2O13
Space group P-1 (No. 2), 44 atoms in the conventional cell
Cell: a = 5.096 Å, b = 7.841 Å, c = 12.324 Å, α = 72.69 °, β = 80.39 °, γ = 86.10 °
V ×2 at 0.0144 0.2131 0.6788
V ×2 at 0.4887 0.3188 0.8371
V ×2 at 0.2473 0.7787 0.7367
As ×2 at 0.6812 0.8729 0.8856
As ×2 at 0.8288 0.6302 0.6100
H ×2 at 0.7226 0.2094 0.5105
H ×2 at 0.6932 0.0165 0.6000
H ×2 at 0.8332 0.4887 0.9022
H ×2 at 0.7660 0.3029 0.0010
O ×2 at 0.6790 0.8469 0.0255
O ×2 at 0.3785 0.8259 0.8664
O ×2 at 0.9067 0.7276 0.8451
O ×2 at 0.7459 0.0904 0.8136
O ×2 at 0.7517 0.4146 0.6886
O ×2 at 0.1366 0.6632 0.6307
O ×2 at 0.8202 0.6483 0.4730
O ×2 at 0.6143 0.7764 0.6538
O ×2 at 0.2376 0.2475 0.7504
O ×2 at 0.1712 0.9839 0.6662
O ×2 at 0.3351 0.5081 0.8309
O ×2 at 0.7280 0.1410 0.5904
O ×2 at 0.7810 0.3648 0.9182
Volume 231.7 Å³ per formula unit, formation energy -3846 kJ/mol

---

Cr23Fe3Ga26
Space group P1 (No. 1), 52 atoms in the conventional cell
Cell: a = 7.707 Å, b = 7.726 Å, c = 12.713 Å, α = 90.72 °, β = 90.27 °, γ = 109.19 °
Cr ×1 at 0.7528 0.4044 0.5955
Cr ×1 at 0.2508 0.9070 0.0980
Cr ×1 at 0.3972 0.7398 0.5965
Cr ×1 at 0.9010 0.2378 0.0993
Cr ×1 at 0.7283 0.7346 0.9278
Cr ×1 at 0.2287 0.2333 0.4238
Cr ×1 at 0.7542 0.0983 0.9008
Cr ×1 at 0.2561 0.6000 0.4017
Cr ×1 at 0.0953 0.7518 0.9027
Cr ×1 at 0.5972 0.2535 0.4041
Cr ×1 at 0.7685 0.7694 0.5754
Cr ×1 at 0.2698 0.2705 0.0727
Cr ×1 at 0.2449 0.2461 0.7533
Cr ×1 at 0.7480 0.7494 0.2528
Cr ×1 at 0.0203 0.0191 0.1983
Cr ×1 at 0.1922 0.4115 0.5894
Cr ×1 at 0.6917 0.9089 0.0890
Cr ×1 at 0.0903 0.3100 0.9106
Cr ×1 at 0.5884 0.8081 0.4111
Cr ×1 at 0.9795 0.9792 0.7996
Cr ×1 at 0.4823 0.4813 0.3018
Cr ×1 at 0.3093 0.0915 0.9091
Cr ×1 at 0.8069 0.5889 0.4098
Ga ×1 at 0.9188 0.2720 0.7279
Ga ×1 at 0.4189 0.7704 0.2276
Ga ×1 at 0.2740 0.9189 0.7274
Ga ×1 at 0.7732 0.4186 0.2274
Ga ×1 at 0.4510 0.4496 0.9037
Ga ×1 at 0.9493 0.9470 0.4050
Ga ×1 at 0.5787 0.2307 0.7684
Ga ×1 at 0.0780 0.7257 0.2691
Ga ×1 at 0.2326 0.5796 0.7725
Ga ×1 at 0.7271 0.0788 0.2734
Ga ×1 at 0.0578 0.0525 0.5953
Ga ×1 at 0.5575 0.5507 0.0965
Ga ×1 at 0.6681 0.0579 0.5591
Ga ×1 at 0.1680 0.5594 0.0585
Ga ×1 at 0.6314 0.8580 0.7490
Ga ×1 at 0.1364 0.3654 0.2492
Ga ×1 at 0.4405 0.8275 0.9424
Ga ×1 at 0.9427 0.3268 0.4419
Ga ×1 at 0.8284 0.4459 0.9456
Ga ×1 at 0.3283 0.9476 0.4454
Ga ×1 at 0.8598 0.6320 0.7504
Ga ×1 at 0.3659 0.1356 0.2506
Ga ×1 at 0.0571 0.6736 0.5572
Ga ×1 at 0.5586 0.1727 0.0569
Ga ×1 at 0.0015 0.9991 0.9990
Ga ×1 at 0.5005 0.4988 0.5009
Fe ×1 at 0.4121 0.1981 0.5900
Fe ×1 at 0.9115 0.6973 0.0897
Fe ×1 at 0.5187 0.5154 0.6969
Volume 714.8 Å³ per formula unit, formation energy -210 kJ/mol

---

Nd2Rh12P7
Space group P-3 (No. 147), 21 atoms in the conventional cell
Cell: a = 9.531 Å, c = 3.837 Å
Nd ×2 at 0.3333 0.6667 0.7487
P ×1 at 0.0000 0.0000 0.5000
P ×6 at 0.8839 0.5967 0.7535
Rh ×6 at 0.6188 0.5545 0.7505
Rh ×6 at 0.1108 0.8514 0.7514
Volume 301.9 Å³ per formula unit, formation energy -1938 kJ/mol

---

Pb3TeCl2O4
Space group Amm2 (No. 38), 20 atoms in the conventional cell
Cell: a = 5.519 Å, b = 5.524 Å, c = 12.326 Å
Te ×2 at 0.5000 0.5000 0.4277
Pb ×2 at 0.0000 0.0000 0.3869
Pb ×2 at 0.5000 0.5000 0.1104
Pb ×2 at 0.0000 0.0000 0.1039
Cl ×2 at 0.0000 0.5000 0.2428
Cl ×2 at 0.5000 0.0000 0.2527
O ×8 at 0.7328 0.7324 0.4939
Volume 187.9 Å³ per formula unit, formation energy -1232 kJ/mol

---

Cr10Fe5O24
Space group Cm (No. 8), 78 atoms in the conventional cell
Cell: a = 10.135 Å, b = 5.823 Å, c = 14.257 Å, β = 90.46 °
Cr ×2 at 0.3267 0.5000 0.2059
Cr ×4 at 0.0879 0.7444 0.2103
Cr ×4 at 0.4165 0.2564 0.5408
Cr ×2 at 0.1611 0.0000 0.5394
Cr ×2 at 0.3343 0.0000 0.7146
Cr ×2 at 0.0035 0.0000 0.3838
Cr ×4 at 0.2495 0.2433 0.8725
Fe ×2 at 0.1660 0.5000 0.0455
Fe ×2 at 0.3362 0.0000 0.3333
Fe ×2 at 0.4987 0.5000 0.0011
Fe ×2 at 0.4941 0.0000 0.8750
Fe ×2 at 0.1659 0.5000 0.6659
O ×4 at 0.4247 0.7268 0.2908
O ×4 at 0.2509 0.7246 0.1378
O ×2 at 0.3530 0.5000 0.4608
O ×2 at 0.1719 0.5000 0.2794
O ×2 at 0.0229 0.5000 0.1319
O ×2 at 0.3312 0.0000 0.4656
O ×2 at 0.4883 0.0000 0.6228
O ×2 at 0.0017 0.0000 0.1344
O ×2 at 0.1577 0.0000 0.2930
O ×4 at 0.2540 0.2301 0.6215
O ×4 at 0.3996 0.2247 0.7877
O ×4 at 0.0691 0.7755 0.4582
O ×2 at 0.1848 0.0000 0.7932
O ×2 at 0.3325 0.0000 0.9424
O ×2 at 0.0006 0.0000 0.6088
O ×2 at 0.3227 0.5000 0.9548
O ×2 at 0.1631 0.5000 0.7984
O ×4 at 0.0891 0.7384 0.9555
Volume 420.7 Å³ per formula unit, formation energy -7421 kJ/mol

---

Li4FeSi2O7
Space group Cc (No. 9), 56 atoms in the conventional cell
Cell: a = 13.150 Å, b = 5.381 Å, c = 7.962 Å, β = 94.74 °
Li ×4 at 0.4228 0.1603 0.1238
Li ×4 at 0.2930 0.1765 0.4073
Li ×4 at 0.2231 0.3532 0.0538
Li ×4 at 0.4963 0.6871 0.9764
Fe ×4 at 0.1495 0.8393 0.2025
Si ×4 at 0.3638 0.6714 0.2624
Si ×4 at 0.0742 0.3322 0.3291
O ×4 at 0.4722 0.6860 0.3963
O ×4 at 0.3899 0.8176 0.0961
O ×4 at 0.3361 0.3847 0.2291
O ×4 at 0.2759 0.8142 0.3600
O ×4 at 0.1645 0.3115 0.4790
O ×4 at 0.1095 0.1915 0.1623
O ×4 at 0.0447 0.6203 0.2923
Volume 140.4 Å³ per formula unit, formation energy -3588 kJ/mol